## Crystal structure (computed, ±5 kJ/mol per atom)

Rb6Na4Tl13
Space group Im-3 (No. 204), 46 atoms in the conventional cell
Cell: a = 11.477 Å
Rb ×12 at 0.0000 0.5000 0.3308; neighbours 8 Tl at 3.70–4.19 Å, 5 Rb at 3.88–4.26 Å, 4 Na at 4.16 Å
Na ×8 at 0.2500 0.2500 0.2500; neighbours 6 Tl at 3.13 Å, 6 Rb at 4.16 Å
Tl ×24 at 0.2611 0.3585 0.5000; neighbours 2 Na at 3.13 Å, 6 Tl at 3.19–3.38 Å, 4 Rb at 3.70–4.19 Å
Tl ×2 at 0.5000 0.5000 0.5000; neighbours 12 Tl at 3.19 Å
Volume 755.8 Å³ per formula unit, formation energy -406 kJ/mol